# Mixtures of solids and their lowest-energy products at 0 K (computed, machine-learned potential)

CeF3 + Rh: no products of lower energy found
Gd2Se3 + MoSe2: no products of lower energy found
MnO + Pr2O3: no products of lower energy found
Nd2S3 + WS2: no products of lower energy found
RbBr + W: no products of lower energy found
3 MnF2 + 2 Dy → 3 Mn + 2 DyF3   -803 ± 20 kJ/mol
CrBr3 + TbBr3: no products of lower energy found
Al2Te3 + 2 Gd → 2 Al + Gd2Te3   -518 ± 30 kJ/mol
Sb2Se3 + 2 Tm → 2 Sb + Tm2Se3   -895 ± 30 kJ/mol
H2Se + Ni → H2 + NiSe   -79 ± 20 kJ/mol

* * *

WS2 + Th = W + ThS2   -97 ± 8 kcal/mol
5 PuS2 + 4 Np = Np2S3 + 2 NpS + 5 PuS   -283 ± 40 kcal/mol
Li2Se + Bi2Se3: no products of lower energy found

* * *

CaTe + Li2Te: no products of lower energy found
SmBr3 + LaBr3: no products of lower energy found
Tm2Se3 + SnSe: no products of lower energy found
LuF3 + MgF2: no products of lower energy found

* * *

TbI3 + GeI4: no products of lower energy found
TlF + SrF2: no products of lower energy found
TcF4 + Hg2F2: no products of lower energy found

* * *

EuF3 + HfF4: no products of lower energy found
3 NbBr5 + 7 Cu = 7 CuBr + Nb3Br8   −2.41 ± 0.5 eV
PdO + Pm2O3: no products of lower energy found
PbBr2 + TiBr4: no products of lower energy found

* * *

3 CoO + 2 Al = 3 Co + Al2O3   -10.24 ± 0.16 eV
ZrO2 + CuO: no products of lower energy found
CeBr3 + AuBr3: no products of lower energy found
TaI5 + FeI2: no products of lower energy found
2 PbS2 + Ho2S3 = 2 S + PbS + PbHo2S4   -0.17 ± 0.4 eV
Ho2Se3 + MoSe2: no products of lower energy found
LaBr3 + EuBr2: no products of lower energy found
Sm2S3 + 2 PuS2 = Pu2S3 + 2 SmS2   -0.32 ± 0.3 eV